## Relaxed crystal structure (calculated, from a machine-learned potential, ±0.03 eV per atom)

Sr3Tm3Al4Si8N17O4
Space group P1 (No. 1), 78 atoms in the conventional cell
Cell: a = 5.996 Å, b = 6.268 Å, c = 28.359 Å, α = 88.00 °, β = 88.67 °, γ = 63.98 °
Sr: neighbours 0 to 3 O at 2.35–3.33 Å, 3 to 7 N at 2.34–3.35 Å
Tm: neighbours 4 to 6 N at 2.29–3.11 Å, 0 to 2 O at 2.23–2.78 Å
Al: neighbours 1 to 3 N at 1.80–2.18 Å, 1 to 2 O at 1.76–2.03 Å
Si: neighbours 3 to 4 N at 1.65–2.02 Å, 0 to 1 O at 1.67–1.74 Å
N: neighbours 1 to 3 Si at 1.65–2.02 Å, 0 to 2 Al at 1.80–2.18 Å, 0 to 2 Tm at 2.29–3.11 Å, 0 to 2 Sr at 2.34–3.35 Å, 0 to 1 N at 1.59 Å, 0 to 1 O at 1.52 Å
O: neighbours 0 to 2 Si at 1.67–1.74 Å, 0 to 2 Al at 1.76–2.03 Å, 1 Tm at 2.23–2.78 Å, 1 to 2 Sr at 2.35–3.33 Å, 0 to 1 N at 1.52 Å
Volume 478.6 Å³ per formula unit, formation energy -57.18 eV per formula unit